Relaxed crystal structures (computed, machine-learned potential, ±5 kJ/mol per atom)

### SiO2
Space group I4_122 (No. 98), 24 atoms in the conventional cell
Cell: a = 5.583 Å, c = 11.192 Å
Si ×8; neighbours 4 O at 1.60–1.62 Å
O ×8; neighbours 2 Si at 1.62 Å
O ×8; neighbours 2 Si at 1.60 Å
Volume 43.6 Å³ per formula unit, formation energy -874 kJ/mol

### Cs4PbO3
Space group P2_1 (No. 4), 32 atoms in the conventional cell
Cell: a = 11.470 Å, b = 7.169 Å, c = 11.788 Å, β = 111.11 °
Cs ×2; neighbours 4 O at 2.80–3.16 Å
Cs ×2; neighbours 4 O at 2.82–3.77 Å
Cs ×2; neighbours 5 O at 2.89–3.61 Å
Cs ×2; neighbours 4 O at 2.92–3.20 Å
Cs ×2; neighbours 4 O at 2.97–3.39 Å
Cs ×2; neighbours 5 O at 2.89–3.72 Å
Cs ×2; neighbours 5 O at 2.88–3.74 Å
Cs ×2; neighbours 4 O at 2.74–3.86 Å
Pb ×2; neighbours 3 O at 2.15–2.17 Å
Pb ×2; neighbours 3 O at 2.15–2.20 Å
O ×2; neighbours 1 Pb at 2.16 Å, 6 Cs at 2.74–3.36 Å
O ×2; neighbours 1 Pb at 2.17 Å, 5 Cs at 2.83–3.15 Å
O ×2; neighbours 1 Pb at 2.15 Å, 6 Cs at 2.88–3.86 Å
O ×2; neighbours 1 Pb at 2.16 Å, 6 Cs at 2.86–3.72 Å
O ×2; neighbours 1 Pb at 2.20 Å, 6 Cs at 2.82–3.74 Å
O ×2; neighbours 1 Pb at 2.15 Å, 6 Cs at 2.80–3.77 Å
Volume 226.0 Å³ per formula unit, formation energy -1029 kJ/mol

### HoHP4O12
Space group P2_1/c (No. 14), 72 atoms in the conventional cell
Cell: a = 13.599 Å, b = 7.072 Å, c = 9.555 Å, β = 101.07 °
Ho ×4; neighbours 7 O at 2.25–2.41 Å
P ×4; neighbours 4 O at 1.47–1.57 Å
P ×4; neighbours 4 O at 1.47–1.61 Å
P ×4; neighbours 4 O at 1.48–1.58 Å
P ×4; neighbours 4 O at 1.48–1.60 Å
H ×4; neighbours 1 O at 1.00 Å
O ×4; neighbours 2 P at 1.56–1.61 Å
O ×4; neighbours 2 P at 1.57–1.60 Å
O ×4; neighbours 2 P at 1.58 Å
O ×4; neighbours 2 P at 1.58 Å
O ×4; neighbours 1 P at 1.47 Å, 1 Ho at 2.36 Å
O ×4; neighbours 1 P at 1.47 Å, 1 Ho at 2.25 Å
O ×4; neighbours 1 P at 1.47 Å, 1 Ho at 2.27 Å
O ×4; neighbours 1 P at 1.48 Å, 1 Ho at 2.25 Å
O ×4; neighbours 1 P at 1.49 Å, 1 Ho at 2.41 Å
O ×4; neighbours 1 P at 1.48 Å, 1 Ho at 2.26 Å
O ×4; neighbours 1 P at 1.48 Å, 1 Ho at 2.27 Å
O ×4; neighbours 1 H at 1.00 Å, 1 P at 1.54 Å
Volume 225.5 Å³ per formula unit, formation energy -4556 kJ/mol

### RbCdH2I3O
Space group Cc (No. 9), 32 atoms in the conventional cell
Cell: a = 10.813 Å, b = 9.834 Å, c = 8.747 Å, β = 90.76 °
Rb ×4; neighbours 2 O at 2.86–2.92 Å, 7 I at 3.76–4.08 Å
Cd ×4; neighbours 4 I at 2.73–2.83 Å
H ×4; neighbours 1 O at 0.97 Å
H ×4; neighbours 1 O at 0.97 Å
I ×4; neighbours 1 Cd at 2.73 Å, 3 Rb at 3.76–4.08 Å
I ×4; neighbours 2 Cd at 2.82 Å, 1 Rb at 3.84 Å
I ×4; neighbours 1 Cd at 2.74 Å, 3 Rb at 3.78–3.97 Å
O ×4; neighbours 2 H at 0.97 Å, 2 Rb at 2.86–2.92 Å
Volume 232.5 Å³ per formula unit, formation energy -867 kJ/mol